## Polymorphs of CuSiO3 (calculated, ±0.8 kcal/mol)

1) R-3, 77.3 Å³ per formula unit, energy above the lowest 1.5 kcal/mol
   Cu: 4 O at 1.91–1.93 Å
   Si: 4 O at 1.62 Å
   O: 1 Si at 1.62 Å, 2 Cu at 1.92 Å
   O: 1 Si at 1.62 Å, 2 Cu at 1.91 Å
   O: 2 Si at 1.62 Å
2) Pmma, 56.8 Å³ per formula unit, energy above the lowest 0.0 kcal/mol
   Cu: 4 O at 1.91 Å
   Si: 4 O at 1.61–1.66 Å
   O: 1 Si at 1.61 Å, 2 Cu at 1.91 Å
   O: 2 Si at 1.66 Å